# A2NCl in R-3m (No. 166): A = Mg, Ca, Sr and Ba (computed, from a machine-learned potential, ±0.03 eV per atom)

- Mg2NCl: a 3.282 Å, c 17.725 Å, A–N distance 2.14 Å, energy of formation -5.62 eV per formula unit
- Ca2NCl: a 3.646 Å, c 19.622 Å, A–N distance 2.43 Å, energy of formation -7.06 eV per formula unit
- Sr2NCl: a 3.872 Å, c 20.911 Å, A–N distance 2.60 Å, energy of formation -6.63 eV per formula unit
- Ba2NCl: a 4.085 Å, c 22.547 Å, A–N distance 2.78 Å, energy of formation -6.30 eV per formula unit

# Relaxed crystal structure (±0.7 kcal/mol per atom)

NCl
Space group Cm (No. 8), 4 atoms in the conventional cell
Cell: a = 4.736 Å, b = 6.057 Å, c = 3.854 Å, β = 115.20 °
N ×2 at 0.9214 0.0000 0.9230; neighbours 1 Cl at 1.60 Å
Cl ×2 at 0.5787 0.0000 0.5770; neighbours 1 N at 1.60 Å
Volume 50.0 Å³ per formula unit, formation energy 74 kcal/mol